# Solid-state reactions, energies at 0 K (calculated)

5 Sb2O3 + 3 In2O3 → 2 In3Sb5O12   5 ± 15 kcal/mol
8 PbF2 + NdF3 → Pb8NdF19   21 ± 5 kcal/mol
HfF4 + LaF3 → LaHfF7   7 ± 1.5 kcal/mol
6 LiCl + MgCl2 → Li6MgCl8   -1 ± 3 kcal/mol
BaO + 4 H2O → BaH8O5   -28 ± 10 kcal/mol
3 Li2O + CrO3 → Li6CrO6   -24 ± 5 kcal/mol
4 SrO + 3 BaO → Ba3Sr4O7   12 ± 5 kcal/mol
8 PbO + As2O5 → Pb8As2O13   -73 ± 9 kcal/mol

3 KF + 2 MnF2 ⟶ K3Mn2F7
Formation energies (kJ/mol): KF -568; MnF2 -865; K3Mn2F7 -3518.
ΔE = 1×(-3518) − 3×(-568) − 2×(-865) = -84 ± 8 kJ/mol

3 ZnS + 2 Na2S ⟶ Na4Zn3S5
Formation energies (kJ/mol): ZnS -201.9; Na2S -371.7; Na4Zn3S5 -1373.2.
ΔE = 1×(-1373.2) − 3×(-201.9) − 2×(-371.7) ≈ -24 ± 30 kJ/mol

BaF2 + 2 LuF3 ⟶ BaLu2F8
Formation energies (kJ/mol): BaF2 -1214; LuF3 -1683; BaLu2F8 -4648.
ΔE = 1×(-4648) − 1×(-1214) − 2×(-1683) = -68 ± 8 kJ/mol

Cs2O + 3 As2O5 ⟶ 2 CsAs3O8
Formation energies (kJ/mol): Cs2O -339.2; As2O5 -912.6; CsAs3O8 -1840.4.
ΔE = 2×(-1840.4) − 1×(-339.2) − 3×(-912.6) ≈ -604 ± 40 kJ/mol

B2O3 + 5 Al2O3 ⟶ 2 Al5BO9
Formation energies (kJ/mol): B2O3 -1294.84; Al2O3 -1684.88; Al5BO9 -4873.43.
ΔE = 2×(-4873.43) − 1×(-1294.84) − 5×(-1684.88) ≈ -28 ± 50 kJ/mol

Sr3N2 + 3 AlN ⟶ Sr3Al3N5
Formation energies (kJ/mol): Sr3N2 -286.0; AlN -314.6; Sr3Al3N5 -1334.9.
ΔE = 1×(-1334.9) − 1×(-286.0) − 3×(-314.6) ≈ -105 ± 40 kJ/mol

MoO3 + 2 Na2O ⟶ Na4MoO5
Formation energies (kJ/mol): MoO3 -753; Na2O -414; Na4MoO5 -1969.
ΔE = 1×(-1969) − 1×(-753) − 2×(-414) = -388 ± 16 kJ/mol

GeSe2 + Cs2Se ⟶ Cs2GeSe3
Formation energies (kJ/mol): GeSe2 -94; Cs2Se -374; Cs2GeSe3 -625.
ΔE = 1×(-625) − 1×(-94) − 1×(-374) = -157 ± 17 kJ/mol

Sc2S3 + Ho2S3 ⟶ 2 HoScS3
Formation energies (kJ/mol): Sc2S3 -1068; Ho2S3 -1155; HoScS3 -1118.
ΔE = 2×(-1118) − 1×(-1068) − 1×(-1155) = -13 ± 20 kJ/mol

CsF + PbF2 ⟶ CsPbF3
Formation energies (kJ/mol): CsF -555; PbF2 -672; CsPbF3 -1242.
ΔE = 1×(-1242) − 1×(-555) − 1×(-672) = -15 ± 4 kJ/mol